Lowest-energy products of mixtures of solids, 0 K (calculated)

PdO + V2O5: no products of lower energy found

NiSe + In2Se3: no products of lower energy found

---

Sc2S3 + SnS2: no products of lower energy found
SnS + Y2S3: no products of lower energy found
PCl3 + DyCl3: no products of lower energy found

---

SbCl5 + IrCl3: no products of lower energy found
RuO2 + 2 ReO2 ⟶ Ru + 2 ReO3   -3 ± 4 kcal/mol

---

BaF2 + 2 SbF5 = BaSb2F12   −2.15 ± 0.11 eV
TiO2 + Yb2O3: no products of lower energy found